# Crystal structures (computed, ±5 kJ/mol per atom)

Sc
Space group Pm-3m (No. 221), 1 atoms in the conventional cell
Cell: a = 2.983 Å
Sc ×1 at 0.0000 0.0000 0.0000
Volume 26.5 Å³ per formula unit, formation energy 84 kJ/mol
Same arrangement of atoms: Rh

NaLa3
Space group Pm-3m (No. 221), 4 atoms in the conventional cell
Cell: a = 5.274 Å
Na ×1 at 0.5000 0.5000 0.5000
La ×3 at 0.0000 0.5000 0.0000
Volume 146.7 Å³ per formula unit, formation energy 89 kJ/mol
Same arrangement of atoms: OsAu3, Rh3Pt, K3Ag, Pm3Gd

CaMo2O4
Space group Pnma (No. 62), 28 atoms in the conventional cell
Cell: a = 9.620 Å, b = 2.901 Å, c = 11.016 Å
Ca ×4 at 0.7211 0.7500 0.3256
Mo ×4 at 0.9023 0.2500 0.0997
Mo ×4 at 0.0343 0.7500 0.4063
O ×4 at 0.3786 0.2500 0.0773
O ×4 at 0.5423 0.2500 0.7267
O ×4 at 0.1093 0.2500 0.0418
O ×4 at 0.3132 0.7500 0.8450
Volume 76.9 Å³ per formula unit, formation energy -1480 kJ/mol

Er5Pt2In4
Space group Pbam (No. 55), 22 atoms in the conventional cell
Cell: a = 7.938 Å, b = 17.869 Å, c = 3.570 Å
Er ×4 at 0.6190 0.9172 0.0000
Er ×4 at 0.7399 0.7201 0.0000
Er ×2 at 0.5000 0.5000 0.0000
In ×4 at 0.9238 0.8509 0.5000
In ×4 at 0.7912 0.5679 0.5000
Pt ×4 at 0.5232 0.8042 0.5000
Volume 253.2 Å³ per formula unit, formation energy -970 kJ/mol